Crystal structures (computed, ±0.7 kcal/mol per atom)

### Li2Co3Fe2O10
Space group Pm (No. 6), 34 atoms in the conventional cell
Cell: a = 5.019 Å, b = 2.820 Å, c = 23.033 Å, β = 95.28 °
Li ×1 at 0.3939 0.5000 0.7017; neighbours 6 O at 2.10–2.16 Å
Li ×1 at 0.4002 0.0000 0.1981; neighbours 6 O at 2.04–2.16 Å
Li ×1 at 0.8007 0.5000 0.8976; neighbours 6 O at 2.09–2.17 Å
Li ×1 at 0.8003 0.0000 0.3996; neighbours 6 O at 2.00–2.20 Å
Fe ×1 at 0.1125 0.0000 0.3032; neighbours 6 O at 1.96–2.12 Å
Fe ×1 at 0.4888 0.0000 0.5040; neighbours 6 O at 1.84–1.92 Å
Fe ×1 at 0.7094 0.0000 0.0945; neighbours 6 O at 1.82–1.95 Å
Fe ×1 at 0.9028 0.5000 0.1970; neighbours 6 O at 1.84–1.90 Å
Co ×1 at 0.0976 0.5000 0.8000; neighbours 6 O at 1.88–1.91 Å
Co ×1 at 0.3019 0.0000 0.8985; neighbours 6 O at 1.87 Å
Co ×1 at 0.5073 0.5000 0.9969; neighbours 6 O at 1.88–1.91 Å
Co ×1 at 0.3036 0.5000 0.4042; neighbours 6 O at 1.89–1.90 Å
Co ×1 at 0.6896 0.5000 0.6029; neighbours 6 O at 1.87–1.91 Å
Co ×1 at 0.8932 0.0000 0.7015; neighbours 6 O at 1.87 Å
O ×1 at 0.0007 0.5000 0.6553; neighbours 3 Co at 1.88 Å, 1 Li at 2.16 Å
O ×1 at 0.1951 0.5000 0.9448; neighbours 3 Co at 1.88 Å, 1 Li at 2.17 Å
O ×1 at 0.2075 0.0000 0.7519; neighbours 3 Co at 1.87–1.90 Å, 2 Li at 2.10 Å
O ×1 at 0.0207 0.0000 0.1505; neighbours 3 Fe at 1.90–1.93 Å, 1 Li at 2.11 Å
O ×1 at 0.1860 0.0000 0.4504; neighbours 1 Fe at 1.87 Å, 2 Co at 1.89 Å, 1 Li at 2.17 Å
O ×1 at 0.4090 0.5000 0.8524; neighbours 3 Co at 1.87 Å, 1 Li at 2.14 Å
O ×1 at 0.2160 0.5000 0.2455; neighbours 3 Fe at 1.84–2.04 Å, 2 Li at 2.05 Å
O ×1 at 0.3797 0.5000 0.5496; neighbours 2 Fe at 1.87 Å, 1 Co at 1.89 Å
O ×1 at 0.6168 0.0000 0.9486; neighbours 3 Co at 1.87–1.91 Å, 2 Li at 2.10 Å
O ×1 at 0.4302 0.0000 0.3596; neighbours 2 Co at 1.89 Å, 1 Fe at 1.96 Å, 1 Li at 2.00 Å
O ×1 at 0.5786 0.0000 0.6512; neighbours 3 Co at 1.87–1.91 Å, 2 Li at 2.10 Å
O ×1 at 0.4075 0.0000 0.0445; neighbours 1 Fe at 1.82 Å, 2 Co at 1.88 Å
O ×1 at 0.6144 0.5000 0.4569; neighbours 1 Co at 1.89 Å, 2 Fe at 1.92 Å, 2 Li at 2.20 Å
O ×1 at 0.7860 0.5000 0.7476; neighbours 3 Co at 1.87 Å, 1 Li at 2.15 Å
O ×1 at 0.5919 0.5000 0.1446; neighbours 3 Fe at 1.88–1.95 Å, 2 Li at 2.16 Å
O ×1 at 0.7908 0.0000 0.5560; neighbours 1 Fe at 1.84 Å, 2 Co at 1.87 Å
O ×1 at 0.9876 0.0000 0.8480; neighbours 3 Co at 1.87–1.91 Å, 2 Li at 2.09 Å
O ×1 at 0.7757 0.0000 0.2402; neighbours 3 Fe at 1.87–2.12 Å, 1 Li at 2.04 Å
O ×1 at 0.8204 0.5000 0.0498; neighbours 2 Fe at 1.86 Å, 1 Co at 1.90 Å
O ×1 at 0.9832 0.5000 0.3531; neighbours 1 Co at 1.90 Å, 2 Fe at 1.97 Å, 2 Li at 2.04 Å
Volume 162.3 Å³ per formula unit, formation energy -556 kcal/mol

---

### LiZnSb4O8
Space group P1 (No. 1), 14 atoms in the conventional cell
Cell: a = 3.529 Å, b = 7.687 Å, c = 8.331 Å, α = 68.19 °, β = 77.78 °, γ = 89.87 °
Li ×1 at 0.1901 0.4277 0.2291; neighbours 4 O at 1.90–2.25 Å
Zn ×1 at 0.2882 0.7874 0.1763; neighbours 5 O at 1.96–2.16 Å
Sb ×1 at 0.3312 0.1860 0.5469; neighbours 3 O at 1.96–2.09 Å
Sb ×1 at 0.8081 0.1526 0.1073; neighbours 4 O at 2.06–2.13 Å
Sb ×1 at 0.9595 0.7589 0.8590; neighbours 6 O at 1.98–2.40 Å
Sb ×1 at 0.7111 0.5990 0.5469; neighbours 3 O at 1.97–2.03 Å
O ×1 at 0.0069 0.5816 0.7358; neighbours 2 Sb at 1.98–2.03 Å
O ×1 at 0.4767 0.9286 0.7131; neighbours 3 Sb at 2.09–2.40 Å
O ×1 at 0.2499 0.0319 0.2291; neighbours 2 Sb at 2.06 Å, 1 Zn at 2.08 Å
O ×1 at 0.7004 0.2681 0.3069; neighbours 2 Li at 1.96–2.25 Å, 2 Sb at 2.01–2.13 Å
O ×1 at 0.5848 0.3240 0.6563; neighbours 2 Sb at 1.96–1.97 Å
O ×1 at 0.8369 0.8959 0.0663; neighbours 2 Zn at 1.99–2.03 Å, 2 Sb at 2.12–2.30 Å
O ×1 at 0.1808 0.5540 0.3870; neighbours 1 Li at 1.90 Å, 1 Zn at 1.96 Å, 1 Sb at 2.01 Å
O ×1 at 0.3389 0.6320 0.0051; neighbours 1 Li at 1.91 Å, 2 Sb at 2.01–2.29 Å, 1 Zn at 2.16 Å
Volume 204.3 Å³ per formula unit, formation energy -466 kcal/mol

---

### K2Ag4Se3
Space group C2/m (No. 12), 36 atoms in the conventional cell
Cell: a = 17.722 Å, b = 4.414 Å, c = 11.738 Å, β = 108.23 °
K ×4 at 0.8134 0.0000 0.1566; neighbours 6 Se at 3.37–3.40 Å
K ×4 at 0.8360 0.5000 0.6615; neighbours 6 Se at 3.21–3.40 Å
Ag ×4 at 0.5904 0.0000 0.0173; neighbours 3 Se at 2.64–2.68 Å
Ag ×4 at 0.5073 0.5000 0.3775; neighbours 4 Se at 2.60–3.16 Å
Ag ×4 at 0.5180 0.5000 0.1299; neighbours 3 Se at 2.63–2.74 Å
Ag ×4 at 0.5881 0.0000 0.5848; neighbours 3 Se at 2.56–2.72 Å
Se ×4 at 0.8535 0.0000 0.4599; neighbours 4 Ag at 2.56–3.16 Å, 4 K at 3.21–3.40 Å
Se ×4 at 0.6634 0.5000 0.1173; neighbours 3 Ag at 2.63 Å, 5 K at 3.37–3.40 Å
Se ×4 at 0.9662 0.5000 0.2224; neighbours 6 Ag at 2.68–2.81 Å, 3 K at 3.34–3.39 Å
Volume 218.0 Å³ per formula unit, formation energy -127 kcal/mol

---

### LiTiSiO4
Space group Cmcm (No. 63), 28 atoms in the conventional cell
Cell: a = 5.510 Å, b = 8.224 Å, c = 6.116 Å
Li ×4 at 0.0000 0.8347 0.2500; neighbours 4 O at 1.92–2.06 Å
Ti ×4 at 0.0000 0.5000 0.0000; neighbours 6 O at 1.96–2.12 Å
Si ×4 at 0.0000 0.8488 0.7500; neighbours 4 O at 1.61–1.65 Å
O ×8 at 0.7632 0.0282 0.2500; neighbours 1 Si at 1.65 Å, 1 Li at 2.06 Å, 2 Ti at 2.12 Å
O ×8 at 0.0000 0.7366 0.5343; neighbours 1 Si at 1.61 Å, 1 Li at 1.92 Å, 1 Ti at 1.96 Å
Volume 69.3 Å³ per formula unit, formation energy -490 kcal/mol

---

### K3NaSe2O8
Space group P-3m1 (No. 164), 14 atoms in the conventional cell
Cell: a = 5.801 Å, c = 7.431 Å
K ×1 at 0.0000 0.0000 0.5000; neighbours 12 O at 2.88–3.35 Å
K ×2 at 0.6667 0.3333 0.1616; neighbours 10 O at 2.54–3.09 Å
Na ×1 at 0.0000 0.0000 0.0000; neighbours 6 O at 2.35 Å
Se ×2 at 0.6667 0.3333 0.7205; neighbours 4 O at 1.62–1.64 Å
O ×6 at 0.3620 0.1810 0.8006; neighbours 1 Se at 1.64 Å, 1 Na at 2.35 Å, 4 K at 2.88–3.09 Å
O ×2 at 0.3333 0.6667 0.4972; neighbours 1 Se at 1.62 Å, 4 K at 2.54–3.35 Å
Volume 216.6 Å³ per formula unit, formation energy -533 kcal/mol
Same arrangement of atoms: K3NaCr2O8, K3YV2O8, Rb3NaW2O8, Ba3CdGe2O8

---

### Ba
Space group Im-3m (No. 229), 2 atoms in the conventional cell
Cell: a = 4.954 Å
Ba ×2 at 0.5000 0.5000 0.5000; neighbours 14 Ba at 4.29–4.95 Å
Volume 60.8 Å³ per formula unit, formation energy 0 kcal/mol
Same arrangement of atoms: V, Mo, Pr, Sr

---

Polymorphs of Mg6CoFeO8 (±10 kJ/mol)

a) P4/mmm, 149.3 Å³ per formula unit, relative energy 1.1 kJ/mol; a = 4.211 Å, c = 8.418 Å
   Mg: 6 O at 2.10–2.11 Å
   Fe: 6 O at 2.11 Å
   Co: 6 O at 2.10 Å
   O: 0 to 2 Co at 2.10 Å, 4 to 6 Mg at 2.10–2.11 Å, 0 to 2 Fe at 2.11 Å
b) P4/mmm, 149.2 Å³ per formula unit, relative energy 0.0 kJ/mol; a = 4.204 Å, c = 8.438 Å
   Mg: 6 O at 2.07–2.12 Å
   Fe: 6 O at 2.10–2.15 Å
   Co: 6 O at 2.10–2.13 Å
   O: 2 to 6 Mg at 2.07–2.12 Å, 0 to 2 Fe at 2.10–2.15 Å, 0 to 2 Co at 2.10–2.13 Å